Crystal structures (computed, from a machine-learned potential, ±0.9 kcal/mol per atom)

CsLiZnS2
Space group I-4m2 (No. 119), 10 atoms in the conventional cell
Cell: a = 4.018 Å, c = 13.920 Å
Cs ×2 at 0.0000 0.0000 0.5000; neighbours 8 S at 3.58 Å
Li ×2 at 0.0000 0.5000 0.2500; neighbours 4 S at 2.40 Å
Zn ×2 at 0.5000 0.0000 0.2500; neighbours 4 S at 2.40 Å
S ×4 at 0.0000 0.0000 0.1561; neighbours 2 Zn at 2.40 Å, 2 Li at 2.40 Å, 4 Cs at 3.58 Å
Volume 112.4 Å³ per formula unit, formation energy -160 kcal/mol

---

Cs2NaCeCl6
Space group Fm-3m (No. 225), 40 atoms in the conventional cell
Cell: a = 10.817 Å
Cs ×8 at 0.7500 0.2500 0.2500; neighbours 12 Cl at 3.82 Å
Na ×4 at 0.0000 0.0000 0.5000; neighbours 6 Cl at 2.69 Å
Ce ×4 at 0.0000 0.0000 0.0000; neighbours 6 Cl at 2.72 Å
Cl ×24 at 0.7513 0.0000 0.5000; neighbours 1 Na at 2.69 Å, 1 Ce at 2.72 Å, 4 Cs at 3.82 Å
Volume 316.4 Å³ per formula unit, formation energy -571 kcal/mol

---

ThN3O14
Space group P2_1/c (No. 14), 72 atoms in the conventional cell
Cell: a = 6.739 Å, b = 12.573 Å, c = 14.116 Å, β = 116.09 °
Th ×4 at 0.3777 0.6331 0.0597; neighbours 9 O at 2.31–2.77 Å
N ×4 at 0.6720 0.7016 0.5571; neighbours 3 O at 1.19–1.29 Å
N ×4 at 0.9204 0.6673 0.9049; neighbours 3 O at 1.19–1.29 Å
N ×4 at 0.4355 0.5352 0.2569; neighbours 3 O at 1.19–1.29 Å
O ×4 at 0.7169 0.7640 0.6364; neighbours 1 N at 1.29 Å, 1 Th at 2.43 Å
O ×4 at 0.4763 0.7145 0.4816; neighbours 1 N at 1.29 Å, 1 Th at 2.44 Å
O ×4 at 0.7994 0.6382 0.5535; neighbours 1 N at 1.19 Å
O ×4 at 0.0788 0.6596 0.8789; neighbours 1 N at 1.28 Å, 1 Th at 2.48 Å
O ×4 at 0.9789 0.6529 0.0045; neighbours 1 N at 1.29 Å, 1 Th at 2.46 Å
O ×4 at 0.7338 0.6858 0.8441; neighbours 1 N at 1.19 Å
O ×4 at 0.5922 0.5825 0.2447; neighbours 1 N at 1.29 Å, 1 Th at 2.45 Å
O ×4 at 0.2448 0.5439 0.1766; neighbours 1 N at 1.29 Å, 1 Th at 2.47 Å
O ×4 at 0.5366 0.5124 0.6651; neighbours 1 N at 1.19 Å
O ×4 at 0.2938 0.7010 0.6662; neighbours 1 O at 1.21 Å, 1 Th at 2.77 Å
O ×4 at 0.2381 0.7970 0.2365; neighbours 1 O at 1.21 Å
O ×4 at 0.0558 0.6009 0.4313; neighbours 1 O at 1.21 Å
O ×4 at 0.0738 0.5827 0.3516; neighbours 1 O at 1.21 Å
O ×4 at 0.5520 0.5386 0.9756; neighbours 1 O at 1.53 Å, 2 Th at 2.31–2.33 Å
Volume 268.6 Å³ per formula unit, formation energy -314 kcal/mol